Mixtures of solids and their lowest-energy products at 0 K (computed)

NaF + Dy: no products of lower energy found
TiF4 + XeF4: no products of lower energy found
EuI2 + MnI2: no products of lower energy found
3 Ta2O5 + 14 Nb ⟶ 14 NbO + Ta6O   -164 ± 70 kJ/mol
Sb2O5 + 2 Nb ⟶ 2 Sb + Nb2O5   -901 ± 17 kJ/mol
ZnF2 + AsF3: no products of lower energy found
ZrI4 + 4 Na ⟶ Zr + 4 NaI   -661 ± 17 kJ/mol
YI3 + Ni: no products of lower energy found
2 FeF2 + U ⟶ 2 Fe + UF4   -493 ± 13 kJ/mol
Ga2O3 + Fe2O3: no products of lower energy found

4 FeBr3 + 3 Hf ⟶ 4 Fe + 3 HfBr4   -1114 ± 40 kJ/mol
CdTe + As2Te3: no products of lower energy found
3 CoBr2 + 2 Dy ⟶ 3 Co + 2 DyBr3   -965 ± 20 kJ/mol
Ac2S3 + IrS2: no products of lower energy found
SmF3 + PtF4 ⟶ SmPtF7   -59 ± 6 kJ/mol
Sb2O5 + 2 Eu2O3 ⟶ Eu3SbO7 + EuSbO4   -307 ± 30 kJ/mol
Nd2S3 + Ir2S3: no products of lower energy found
Au2O3 + 3 MnO ⟶ 2 Au + 3 MnO2   -378 ± 20 kJ/mol

CdCl2 + PCl5: no products of lower energy found
Tm2S3 + Sb2S3: no products of lower energy found
2 Ag2S + 3 SnS2 → Ag4Sn3S8   -31 ± 30 kJ/mol

YbBr3 + Tc: no products of lower energy found
6 HCl + 2 Lu = 3 H2 + 2 LuCl3   -1189 ± 70 kJ/mol
3 MoO2 + 3 Rh2O3 = 2 Rh + MoO3 + 2 Rh2MoO6   -90 ± 50 kJ/mol

RhF3 + 3 K -> Rh + 3 KF   -11.09 ± 0.14 eV
MoSe2 + 2 In -> Mo + 2 InSe   -0.24 ± 0.19 eV
Rh2O3 + 2 Dy -> 2 Rh + Dy2O3   -15.11 ± 0.14 eV
3 Sb2O5 + 10 Tb -> 6 Sb + 5 Tb2O3   -64.71 ± 0.6 eV
3 CdI2 + 2 Tm -> 3 Cd + 2 TmI3   -5.46 ± 0.2 eV
SmF3 + PdF2: no products of lower energy found
XeF2 + NbF5: no products of lower energy found
CdBr2 + PBr5: no products of lower energy found

Ce2S3 + Rb -> CeS + RbCeS2
Formation energies (kJ/mol): Ce2S3 -1189.0; Rb 0.0; CeS -458.6; RbCeS2 -828.5.
ΔE = 1×(-458.6) + 1×(-828.5) − 1×(-1189.0) − 1×(0.0) ≈ -98 ± 20 kJ/mol

PuSe2 + Sb2Se3: no products of lower energy found

Ce2Te3 + Mn: no products of lower energy found

PdS2 + Ga2S3: no products of lower energy found

Ce2S3 + ZrS2 -> Ce2ZrS5
Formation energies (kJ/mol): Ce2S3 -1189; ZrS2 -504; Ce2ZrS5 -1749.
ΔE = 1×(-1749) − 1×(-1189) − 1×(-504) = -56 ± 18 kJ/mol

TcS2 + 4 K -> Tc + 2 K2S
Formation energies (kJ/mol): TcS2 -200; K 0; Tc 0; K2S -363.
ΔE = 1×(0) + 2×(-363) − 1×(-200) − 4×(0) = -526 ± 20 kJ/mol

PdO + Cs2O -> Pd + Cs2O2
Formation energies (kJ/mol): PdO -112.89; Cs2O -339.24; Pd 0.00; Cs2O2 -478.59.
ΔE = 1×(0.00) + 1×(-478.59) − 1×(-112.89) − 1×(-339.24) ≈ -26 ± 10 kJ/mol

La2Te3 + HfTe2: no products of lower energy found